# Lowest-energy products of mixtures of solids, 0 K (computed, from a machine-learned potential)

SbF3 + Nd = Sb + NdF3   -7.94 ± 0.1 eV
4 NdBr3 + 2 Y = Nd4Br9 + Y2Br3   -0.82 ± 0.4 eV
CeS2 + MoS2: no products of lower energy found
Ac2S3 + 3 Tm = 2 Ac + 3 TmS   -1.04 ± 0.7 eV
Ho2O3 + 3 Al = HoAl2 + HoAlO3   -0.96 ± 0.16 eV
IrBr3 + CoBr2: no products of lower energy found
SmF3 + 3 Li = Sm + 3 LiF   -1.73 ± 0.14 eV
HoI3 + TcI4: no products of lower energy found
Rb2Se + Cs2Se: no products of lower energy found
4 CrO3 + 2 Yb2O3 = O2 + 4 YbCrO4   -1.77 ± 0.5 eV